Crystal structure (calculated, from a machine-learned potential, ±0.7 kcal/mol per atom)

Cu2HgI4
Space group I-42m (No. 121), 14 atoms in the conventional cell
Cell: a = 6.050 Å, c = 12.156 Å
Cu ×4 at 0.5000 0.0000 0.7500; neighbours 4 I at 2.61 Å
Hg ×2 at 0.5000 0.5000 0.0000; neighbours 4 I at 2.79 Å
I ×8 at 0.2283 0.7717 0.8728; neighbours 2 Cu at 2.61 Å, 1 Hg at 2.79 Å
Volume 222.4 Å³ per formula unit, formation energy -58 kcal/mol
Same arrangement of atoms: MnIn2Te4, Ag2HgI4, ZnIn2Se4, Cu2GeS4